## Relaxed crystal structures (computed, from a machine-learned potential, ±0.04 eV/atom)

### Ba2CeNbO6
Space group Fm-3m (No. 225), 40 atoms in the conventional cell
Cell: a = 8.601 Å
Ba ×8 at 0.7500 0.7500 0.2500; neighbours 12 O at 3.05 Å
Ce ×4 at 0.5000 0.0000 0.0000; neighbours 6 O at 2.32 Å
Nb ×4 at 0.0000 0.5000 0.5000; neighbours 6 O at 1.99 Å
O ×24 at 0.7308 0.0000 0.5000; neighbours 1 Nb at 1.99 Å, 1 Ce at 2.32 Å, 4 Ba at 3.05 Å
Volume 159.1 Å³ per formula unit, formation energy -3.334 eV/atom

---

### Ba2CeNbO6
Space group C2/m (No. 12), 20 atoms in the conventional cell
Cell: a = 10.439 Å, b = 6.032 Å, c = 6.110 Å, β = 125.26 °
Ba ×4 at 0.2517 0.5000 0.7571; neighbours 12 O at 2.69–3.44 Å
Ce ×2 at 0.0000 0.0000 0.5000; neighbours 6 O at 2.34 Å
Nb ×2 at 0.0000 0.5000 0.0000; neighbours 6 O at 2.00 Å
O ×4 at 0.7286 0.0000 0.2960; neighbours 1 Nb at 2.00 Å, 1 Ce at 2.35 Å, 4 Ba at 2.69–3.44 Å
O ×8 at 0.0368 0.2673 0.8096; neighbours 1 Nb at 2.00 Å, 1 Ce at 2.34 Å, 4 Ba at 2.78–3.31 Å
Volume 157.1 Å³ per formula unit, formation energy -3.353 eV/atom

---

### BaSrCeNbO6
Space group P222 (No. 16), 40 atoms in the conventional cell
Cell: a = 8.446 Å, b = 8.507 Å, c = 8.510 Å
Ba ×1 at 0.5000 0.0000 0.5000; neighbours 12 O at 2.83–3.20 Å
Ba ×1 at 0.0000 0.5000 0.0000; neighbours 12 O at 2.89–3.11 Å
Ba ×1 at 0.5000 0.5000 0.0000; neighbours 12 O at 2.69–3.42 Å
Ba ×1 at 0.5000 0.0000 0.0000; neighbours 12 O at 2.72–3.52 Å
Sr ×1 at 0.0000 0.0000 0.0000; neighbours 12 O at 2.50–3.32 Å
Sr ×1 at 0.0000 0.5000 0.5000; neighbours 8 O at 2.60–2.87 Å
Sr ×1 at 0.5000 0.5000 0.5000; neighbours 8 O at 2.51–3.17 Å
Sr ×1 at 0.0000 0.0000 0.5000; neighbours 12 O at 2.56–3.30 Å
Ce ×4 at 0.7507 0.2510 0.7481; neighbours 6 O at 2.32–2.37 Å
Nb ×4 at 0.2452 0.7513 0.2530; neighbours 6 O at 1.98–2.01 Å
O ×4 at 0.2903 0.9798 0.2416; neighbours 1 Nb at 1.98 Å, 1 Ce at 2.33 Å, 2 Ba at 2.72–2.83 Å, 2 Sr at 3.20–3.30 Å
O ×4 at 0.4764 0.7111 0.2949; neighbours 1 Nb at 2.01 Å, 1 Ce at 2.37 Å, 1 Sr at 2.51 Å, 3 Ba at 3.02–3.52 Å
O ×4 at 0.1989 0.7730 0.4812; neighbours 1 Nb at 1.99 Å, 1 Ce at 2.32 Å, 2 Sr at 2.56–2.87 Å, 1 Ba at 3.20 Å
O ×4 at 0.2033 0.5206 0.2719; neighbours 1 Nb at 2.00 Å, 1 Ce at 2.33 Å, 2 Sr at 2.60–3.17 Å, 2 Ba at 2.89–3.42 Å
O ×4 at 0.0190 0.7916 0.2055; neighbours 1 Nb at 1.98 Å, 1 Ce at 2.33 Å, 2 Sr at 2.50–3.07 Å, 1 Ba at 3.04 Å
O ×4 at 0.2841 0.7309 0.0221; neighbours 1 Nb at 2.00 Å, 1 Ce at 2.36 Å, 3 Ba at 2.69–3.11 Å, 1 Sr at 3.32 Å
Volume 152.9 Å³ per formula unit, formation energy -3.327 eV/atom

---

### BaSrNiCeO6
Space group F-43m (No. 216), 40 atoms in the conventional cell
Cell: a = 8.111 Å
Ba ×4 at 0.7500 0.7500 0.2500; neighbours 12 O at 2.87 Å
Sr ×4 at 0.2500 0.7500 0.2500; neighbours 12 O at 2.87 Å
Ce ×4 at 0.0000 0.0000 0.5000; neighbours 6 O at 2.17 Å
Ni ×4 at 0.0000 0.5000 0.5000; neighbours 6 O at 1.88 Å
O ×24 at 0.7680 0.5000 0.5000; neighbours 1 Ni at 1.88 Å, 1 Ce at 2.17 Å, 2 Sr at 2.87 Å, 2 Ba at 2.87 Å
Volume 133.4 Å³ per formula unit, formation energy -2.670 eV/atom

---

### Ba3Ce2O6
Space group I4/mmm (No. 139), 22 atoms in the conventional cell
Cell: a = 4.524 Å, c = 21.510 Å
Ba ×4 at 0.0000 0.0000 0.6829; neighbours 9 O at 2.45–3.23 Å
Ba ×2 at 0.5000 0.5000 0.0000; neighbours 8 O at 2.85 Å
Ce ×4 at 0.0000 0.0000 0.9002; neighbours 5 O at 2.23–2.30 Å
O ×8 at 0.0000 0.5000 0.5809; neighbours 2 Ce at 2.30 Å, 4 Ba at 2.85–3.15 Å
O ×4 at 0.0000 0.0000 0.7967; neighbours 1 Ce at 2.23 Å, 5 Ba at 2.45–3.23 Å
Volume 220.1 Å³ per formula unit, formation energy -3.167 eV/atom

---

### BaCeO3
Space group R-3c (No. 167), 30 atoms in the conventional cell
Cell: a = 6.232 Å, c = 15.021 Å
Ba ×6 at 0.0000 0.0000 0.7500; neighbours 12 O at 2.67–3.56 Å
Ce ×6 at 0.0000 0.0000 0.0000; neighbours 6 O at 2.24 Å
O ×18 at 0.3333 0.0956 0.4167; neighbours 2 Ce at 2.24 Å, 4 Ba at 2.67–3.56 Å
Volume 84.2 Å³ per formula unit, formation energy -3.504 eV/atom

---

### BaCe2O4
Space group Pnma (No. 62), 28 atoms in the conventional cell
Cell: a = 10.552 Å, b = 3.633 Å, c = 12.499 Å
Ba ×4 at 0.7508 0.2500 0.8529; neighbours 8 O at 2.77–3.04 Å
Ce ×4 at 0.5744 0.2500 0.1134; neighbours 6 O at 2.33–2.49 Å
Ce ×4 at 0.0833 0.2500 0.8891; neighbours 6 O at 2.36–2.46 Å
O ×4 at 0.7857 0.2500 0.1768; neighbours 3 Ce at 2.37–2.43 Å, 2 Ba at 2.88 Å
O ×4 at 0.8738 0.2500 0.4843; neighbours 3 Ce at 2.44–2.49 Å, 2 Ba at 2.78 Å
O ×4 at 0.9893 0.2500 0.7169; neighbours 3 Ce at 2.33–2.37 Å, 2 Ba at 2.89–3.04 Å
O ×4 at 0.5687 0.2500 0.4227; neighbours 3 Ce at 2.36–2.46 Å, 2 Ba at 2.77 Å
Volume 119.8 Å³ per formula unit, formation energy -3.522 eV/atom

---

### Ba2CePaO6
Space group Fm-3m (No. 225), 40 atoms in the conventional cell
Cell: a = 8.957 Å
Ba ×8 at 0.2500 0.7500 0.2500; neighbours 12 O at 3.17 Å
Ce ×4 at 0.0000 0.0000 0.0000; neighbours 6 O at 2.32 Å
Pa ×4 at 0.0000 0.0000 0.5000; neighbours 6 O at 2.16 Å
O ×24 at 0.7412 0.0000 0.0000; neighbours 1 Pa at 2.16 Å, 1 Ce at 2.32 Å, 4 Ba at 3.17 Å
Volume 179.6 Å³ per formula unit, formation energy -3.575 eV/atom